# Crystal structures (calculated, ±0.05 eV/atom)

### NaLaS2
Space group I4_1/amd (No. 141), 16 atoms in the conventional cell, origin choice 2
Cell: a = 5.769 Å, c = 12.026 Å
Na ×4 at 0.0000 0.2500 0.8750
La ×4 at 0.5000 0.2500 0.1250
S ×8 at 0.5000 0.2500 0.3636
Volume 100.0 Å³ per formula unit, formation energy -2.099 eV/atom
Same arrangement of atoms: AgErSe2, MgTaN2, CuGaSe2, LiZnO2

### FeTaO4
Space group Cmm2 (No. 35), 36 atoms in the conventional cell
Cell: a = 6.562 Å, b = 6.617 Å, c = 9.116 Å
Ta ×2 at 0.0000 0.0000 0.3378
Ta ×2 at 0.5000 0.0000 0.1562
Ta ×2 at 0.5000 0.5000 0.6789
Fe ×2 at 0.5000 0.0000 0.5037
Fe ×2 at 0.5000 0.5000 0.9991
Fe ×2 at 0.5000 0.0000 0.8273
O ×4 at 0.5000 0.6981 0.8316
O ×4 at 0.3024 0.0000 0.3296
O ×4 at 0.5000 0.3016 0.1716
O ×4 at 0.6997 0.0000 0.6637
O ×4 at 0.5000 0.6937 0.4985
O ×4 at 0.3014 0.0000 0.0036
Volume 66.0 Å³ per formula unit, formation energy -2.507 eV/atom

### H3BO3
Space group P3_2 (No. 145), 42 atoms in the conventional cell
Cell: a = 7.019 Å, c = 9.086 Å
B ×3 at 0.8514 0.9729 0.2951
B ×3 at 0.1832 0.6391 0.3089
H ×3 at 0.7120 0.1171 0.6423
H ×3 at 0.8068 0.2289 0.3018
H ×3 at 0.9832 0.1355 0.9695
H ×3 at 0.1546 0.7717 0.6395
H ×3 at 0.0604 0.5001 0.9631
H ×3 at 0.3282 0.9240 0.9621
O ×3 at 0.7231 0.0683 0.2935
O ×3 at 0.9926 0.2434 0.6258
O ×3 at 0.8989 0.9743 0.9680
O ×3 at 0.9598 0.5110 0.3154
O ×3 at 0.2789 0.8629 0.3034
O ×3 at 0.2320 0.6879 0.6393
Volume 64.6 Å³ per formula unit, formation energy -1.701 eV/atom

### CdH8P2O10
Space group P2_1/c (No. 14), 42 atoms in the conventional cell
Cell: a = 5.343 Å, b = 10.386 Å, c = 8.833 Å, β = 124.14 °
Cd ×2 at 0.5000 0.5000 0.0000
P ×4 at 0.4132 0.7155 0.6680
H ×4 at 0.1163 0.5796 0.1827
H ×4 at 0.1078 0.4578 0.2819
H ×4 at 0.0694 0.6091 0.4222
H ×4 at 0.6250 0.7220 0.5176
O ×4 at 0.5366 0.6750 0.8613
O ×4 at 0.3533 0.8578 0.6330
O ×4 at 0.1176 0.6352 0.5430
O ×4 at 0.6460 0.6727 0.6215
O ×4 at 0.0017 0.5390 0.2272
Volume 202.9 Å³ per formula unit, formation energy -1.653 eV/atom

---

# Crystal structures (±0.05 eV per atom)

### KErP2O7
Space group P2_1/c (No. 14), 44 atoms in the conventional cell
Cell: a = 7.524 Å, b = 10.892 Å, c = 8.563 Å, β = 107.52 °
K ×4; neighbours 9 O at 2.74–3.54 Å
Er ×4; neighbours 6 O at 2.18–2.26 Å
P ×4; neighbours 4 O at 1.51–1.62 Å
P ×4; neighbours 4 O at 1.50–1.61 Å
O ×4; neighbours 1 P at 1.51 Å, 1 Er at 2.21 Å, 1 K at 3.07 Å
O ×4; neighbours 1 P at 1.52 Å, 1 Er at 2.26 Å, 2 K at 2.76–2.95 Å
O ×4; neighbours 1 P at 1.52 Å, 1 Er at 2.23 Å, 1 K at 2.80 Å
O ×4; neighbours 1 P at 1.51 Å, 1 Er at 2.22 Å, 1 K at 3.54 Å
O ×4; neighbours 1 P at 1.50 Å, 1 Er at 2.18 Å, 1 K at 3.23 Å
O ×4; neighbours 2 P at 1.61 Å, 1 K at 3.53 Å
O ×4; neighbours 1 P at 1.52 Å, 1 Er at 2.25 Å, 2 K at 2.74–3.07 Å
Volume 167.3 Å³ per formula unit, formation energy -33.25 eV per formula unit

---

### Pr2WC2
Space group P4_2/mnm (No. 136), 20 atoms in the conventional cell
Cell: a = 5.754 Å, c = 10.402 Å
Pr ×8; neighbours 4 C at 2.50–2.65 Å, 10 Pr at 3.15–4.98 Å, 5 W at 3.31–3.57 Å
W ×4; neighbours 4 C at 2.08–2.12 Å, 1 W at 2.90 Å, 10 Pr at 3.31–3.57 Å
C ×4; neighbours 2 W at 2.08 Å, 4 Pr at 2.50–2.62 Å
C ×4; neighbours 2 W at 2.12 Å, 4 Pr at 2.65 Å
Volume 86.1 Å³ per formula unit, formation energy -1.58 eV per formula unit

---

### La9In5S21
Space group R3 (No. 146), 210 atoms in the conventional cell
Cell: a = 17.656 Å, c = 18.643 Å
La ×9; neighbours 8 S at 2.87–3.65 Å
La ×9; neighbours 8 S at 2.87–3.33 Å
La ×9; neighbours 8 S at 2.84–3.78 Å
La ×9; neighbours 8 S at 2.87–3.57 Å
La ×9; neighbours 8 S at 2.87–3.80 Å
La ×9; neighbours 8 S at 2.85–3.34 Å
In ×9; neighbours 4 S at 2.39–2.46 Å
In ×9; neighbours 4 S at 2.39–2.46 Å
In ×3; neighbours 6 S at 2.51–2.80 Å
In ×3; neighbours 6 S at 2.56–2.68 Å
In ×3; neighbours 6 S at 2.57–2.67 Å
In ×3; neighbours 6 S at 2.51–2.80 Å
S ×9; neighbours 1 In at 2.51 Å, 4 La at 2.91–3.78 Å
S ×9; neighbours 2 In at 2.68–2.80 Å, 4 La at 2.94–3.65 Å
S ×9; neighbours 1 In at 2.57 Å, 4 La at 2.92–3.33 Å
S ×9; neighbours 1 In at 2.51 Å, 4 La at 2.91–3.57 Å
S ×9; neighbours 2 In at 2.67–2.80 Å, 4 La at 2.93–3.80 Å
S ×9; neighbours 1 In at 2.56 Å, 4 La at 2.93–3.34 Å
S ×9; neighbours 1 In at 2.45 Å, 3 La at 2.87–3.06 Å
S ×9; neighbours 1 In at 2.46 Å, 3 La at 2.84–3.06 Å
S ×9; neighbours 1 In at 2.44 Å, 3 La at 2.91–3.06 Å
S ×9; neighbours 1 In at 2.45 Å, 3 La at 2.90–3.09 Å
S ×9; neighbours 1 In at 2.46 Å, 3 La at 2.85–3.01 Å
S ×9; neighbours 1 In at 2.44 Å, 3 La at 2.87–3.06 Å
S ×9; neighbours 1 In at 2.39 Å, 3 La at 2.85–2.89 Å
S ×9; neighbours 1 In at 2.39 Å, 3 La at 2.87 Å
Volume 838.8 Å³ per formula unit, formation energy -65.74 eV per formula unit

---

### Na2BeF4
Space group Pnma (No. 62), 28 atoms in the conventional cell
Cell: a = 10.835 Å, b = 6.484 Å, c = 4.860 Å
Na ×4; neighbours 6 F at 2.23–2.35 Å
Na ×4; neighbours 6 F at 2.23–2.31 Å
Be ×4; neighbours 4 F at 1.54–1.56 Å
F ×8; neighbours 1 Be at 1.55 Å, 3 Na at 2.29–2.35 Å
F ×4; neighbours 1 Be at 1.54 Å, 3 Na at 2.29–2.34 Å
F ×4; neighbours 1 Be at 1.56 Å, 3 Na at 2.23 Å
Volume 85.4 Å³ per formula unit, formation energy -23.15 eV per formula unit

---

### LiFeSiO4
Space group P2_13 (No. 198), 28 atoms in the conventional cell
Cell: a = 7.142 Å
Li ×4; neighbours 3 O at 1.93 Å
Fe ×4; neighbours 4 O at 1.81–1.88 Å
Si ×4; neighbours 4 O at 1.60–1.63 Å
O ×4; neighbours 1 Si at 1.60 Å, 1 Fe at 1.81 Å
O ×12; neighbours 1 Si at 1.63 Å, 1 Fe at 1.88 Å, 1 Li at 1.93 Å
Volume 91.1 Å³ per formula unit, formation energy -17.11 eV per formula unit

---

### Li4VO3F2
Space group P1 (No. 1), 20 atoms in the conventional cell
Cell: a = 5.045 Å, b = 5.787 Å, c = 6.366 Å, α = 103.31 °, β = 96.70 °, γ = 106.64 °
Li ×1; neighbours 3 O at 2.00–2.17 Å, 3 F at 2.01–2.08 Å
Li ×1; neighbours 4 O at 1.96–2.15 Å, 2 F at 2.08–2.14 Å
Li ×1; neighbours 4 O at 2.01–2.15 Å, 2 F at 2.07–2.09 Å
Li ×1; neighbours 3 O at 1.96–2.12 Å, 3 F at 1.99–2.22 Å
Li ×1; neighbours 3 O at 1.99–2.05 Å, 3 F at 2.04–2.12 Å
Li ×1; neighbours 2 F at 1.95–2.19 Å, 4 O at 1.98–2.13 Å
Li ×1; neighbours 4 O at 1.98–2.19 Å, 2 F at 2.09–2.20 Å
Li ×1; neighbours 4 O at 1.99–2.15 Å, 2 F at 2.04–2.12 Å
V ×1; neighbours 3 O at 1.68–1.89 Å, 3 F at 2.08–2.14 Å
V ×1; neighbours 4 O at 1.74–2.03 Å, 2 F at 2.17–2.26 Å
O ×1; neighbours 1 V at 1.81 Å, 5 Li at 1.96–2.06 Å
O ×1; neighbours 1 V at 1.83 Å, 5 Li at 1.96–2.01 Å
O ×1; neighbours 1 V at 1.74 Å, 5 Li at 2.04–2.17 Å
O ×1; neighbours 1 V at 1.68 Å, 5 Li at 2.13–2.19 Å
O ×1; neighbours 2 V at 1.89–2.03 Å, 4 Li at 2.02–2.15 Å
O ×1; neighbours 1 V at 1.79 Å, 5 Li at 2.00–2.08 Å
F ×1; neighbours 4 Li at 2.05–2.20 Å, 2 V at 2.12–2.26 Å
F ×1; neighbours 5 Li at 1.99–2.19 Å, 1 V at 2.08 Å
F ×1; neighbours 5 Li at 2.04–2.14 Å, 1 V at 2.14 Å
F ×1; neighbours 5 Li at 1.95–2.22 Å, 1 V at 2.17 Å
Volume 85.0 Å³ per formula unit, formation energy -26.81 eV per formula unit